Crystal structures (calculated, machine-learned potential, ±3 kJ/mol per atom)

Na2RuO4
Space group P2_1/c (No. 14), 56 atoms in the conventional cell
Cell: a = 10.600 Å, b = 6.997 Å, c = 10.808 Å, β = 119.23 °
Na ×4 at 0.3041 0.5447 0.4110; neighbours 7 O at 2.36–2.59 Å
Na ×4 at 0.3514 0.4227 0.9173; neighbours 7 O at 2.31–2.95 Å
Na ×4 at 0.1910 0.4885 0.0879; neighbours 7 O at 2.32–2.70 Å
Na ×4 at 0.1537 0.0026 0.0995; neighbours 7 O at 2.35–2.98 Å
Ru ×4 at 0.5003 0.7597 0.2514; neighbours 5 O at 1.76–1.99 Å
Ru ×4 at 0.0010 0.7726 0.2481; neighbours 5 O at 1.76–2.00 Å
O ×4 at 0.1656 0.8597 0.3863; neighbours 1 Ru at 1.76 Å, 3 Na at 2.32–2.59 Å
O ×4 at 0.4807 0.3577 0.3881; neighbours 1 Ru at 1.76 Å, 3 Na at 2.36–2.50 Å
O ×4 at 0.3266 0.7472 0.2377; neighbours 1 Ru at 1.77 Å, 4 Na at 2.39–2.95 Å
O ×4 at 0.0063 0.6796 0.0997; neighbours 1 Ru at 1.76 Å, 4 Na at 2.39–2.98 Å
O ×4 at 0.1648 0.2777 0.2471; neighbours 1 Ru at 1.78 Å, 4 Na at 2.38–2.50 Å
O ×4 at 0.3403 0.3146 0.5946; neighbours 1 Ru at 1.77 Å, 4 Na at 2.38–2.63 Å
O ×4 at 0.4711 0.9885 0.6531; neighbours 2 Ru at 1.98 Å, 3 Na at 2.31–2.70 Å
O ×4 at 0.0487 0.5240 0.3521; neighbours 2 Ru at 2.00 Å, 3 Na at 2.35–2.46 Å
Volume 87.4 Å³ per formula unit, formation energy -917 kJ/mol

---

Na2RuO7
Space group P-1 (No. 2), 20 atoms in the conventional cell
Cell: a = 6.189 Å, b = 7.373 Å, c = 8.322 Å, α = 89.70 °, β = 80.56 °, γ = 89.99 °
Na ×2 at 0.7939 0.0299 0.7926; neighbours 5 O at 2.24–2.90 Å
Na ×2 at 0.7936 0.4707 0.7938; neighbours 5 O at 2.24–2.89 Å
Ru ×2 at 0.2714 0.2503 0.8854; neighbours 3 O at 1.77 Å
O ×2 at 0.7807 0.7499 0.8985; neighbours 1 Ru at 1.77 Å, 2 Na at 2.24 Å
O ×2 at 0.0501 0.2504 0.7753; neighbours 1 Ru at 1.77 Å, 2 Na at 2.26 Å
O ×2 at 0.5445 0.2504 0.7817; neighbours 1 Ru at 1.77 Å, 2 Na at 2.25 Å
O ×2 at 0.1126 0.8317 0.5647; neighbours 1 O at 1.21 Å, 1 Na at 2.90 Å
O ×2 at 0.6104 0.6683 0.5658; neighbours 1 O at 1.21 Å, 1 Na at 2.77 Å
O ×2 at 0.8878 0.3321 0.4344; neighbours 1 O at 1.21 Å, 1 Na at 2.89 Å
O ×2 at 0.6107 0.8318 0.5652; neighbours 1 O at 1.21 Å, 1 Na at 2.78 Å
Volume 187.3 Å³ per formula unit, formation energy -679 kJ/mol

Crystal structures (±0.7 kcal/mol per atom)

Na2S2O3
Space group Pna2_1 (No. 33), 84 atoms in the conventional cell
Cell: a = 10.613 Å, b = 15.734 Å, c = 7.905 Å
Na ×4 at 0.9833 0.8791 0.7004
Na ×4 at 0.4548 0.8637 0.7889
Na ×4 at 0.7531 0.0149 0.9463
Na ×4 at 0.7473 0.4559 0.9492
Na ×4 at 0.2615 0.2342 0.5866
Na ×4 at 0.4879 0.2494 0.8836
S ×4 at 0.2193 0.7388 0.6634
S ×4 at 0.9873 0.9336 0.2297
S ×4 at 0.1238 0.4133 0.6366
S ×4 at 0.9939 0.8376 0.0633
S ×4 at 0.2728 0.8036 0.4570
S ×4 at 0.4369 0.0779 0.6475
O ×4 at 0.7730 0.7193 0.8127
O ×4 at 0.6053 0.5176 0.2225
O ×4 at 0.2368 0.1507 0.1521
O ×4 at 0.1173 0.6078 0.9855
O ×4 at 0.0795 0.7421 0.6695
O ×4 at 0.3991 0.9895 0.6772
O ×4 at 0.6126 0.8676 0.2846
O ×4 at 0.5321 0.3966 0.8989
O ×4 at 0.1192 0.0096 0.6903
Volume 110.0 Å³ per formula unit, formation energy -268 kcal/mol

---

Na2S2O5
Space group P2_1/c (No. 14), 72 atoms in the conventional cell
Cell: a = 9.041 Å, b = 5.419 Å, c = 22.507 Å, β = 108.42 °
Na ×4 at 0.6570 0.2323 0.2336
Na ×4 at 0.0818 0.2670 0.8146
Na ×4 at 0.5766 0.2795 0.0684
Na ×4 at 0.1579 0.3222 0.9851
S ×4 at 0.8256 0.7646 0.8128
S ×4 at 0.5238 0.7708 0.1497
S ×4 at 0.3210 0.8006 0.0638
S ×4 at 0.0331 0.7801 0.8970
O ×4 at 0.3677 0.8919 0.5253
O ×4 at 0.5590 0.9928 0.6552
O ×4 at 0.4784 0.6312 0.7019
O ×4 at 0.8663 0.5348 0.2749
O ×4 at 0.1525 0.8727 0.3833
O ×4 at 0.9884 0.8237 0.4488
O ×4 at 0.0747 0.4592 0.4054
O ×4 at 0.8544 0.9805 0.2883
O ×4 at 0.3487 0.4484 0.5427
O ×4 at 0.6489 0.5811 0.6391
Volume 130.8 Å³ per formula unit, formation energy -356 kcal/mol

---

Na2SO4
Space group Cmcm (No. 63), 28 atoms in the conventional cell
Cell: a = 5.581 Å, b = 8.852 Å, c = 6.904 Å
Na ×4 at 0.0000 0.3119 0.7500
Na ×4 at 0.0000 0.0000 0.5000
S ×4 at 0.0000 0.6502 0.7500
O ×8 at 0.0000 0.2542 0.0768
O ×8 at 0.7156 0.0521 0.7500
Volume 85.3 Å³ per formula unit, formation energy -335 kcal/mol

---

NaSO4
Space group P-1 (No. 2), 24 atoms in the conventional cell
Cell: a = 6.763 Å, b = 6.845 Å, c = 7.067 Å, α = 81.84 °, β = 79.06 °, γ = 85.70 °
Na ×2 at 0.4467 0.3468 0.7395
Na ×2 at 0.8750 0.2126 0.3469
S ×2 at 0.3920 0.1851 0.2992
S ×2 at 0.9456 0.3026 0.7930
O ×2 at 0.3671 0.2818 0.1012
O ×2 at 0.5109 0.3000 0.3903
O ×2 at 0.2037 0.1306 0.4217
O ×2 at 0.5149 0.0115 0.2258
O ×2 at 0.8473 0.2832 0.0016
O ×2 at 0.1049 0.4401 0.7456
O ×2 at 0.0292 0.0935 0.8061
O ×2 at 0.7998 0.3412 0.6651
Volume 79.4 Å³ per formula unit, formation energy -206 kcal/mol

---

Na6S2O9
Space group Fm-3m (No. 225), 68 atoms in the conventional cell
Cell: a = 9.594 Å
Na ×24 at 0.2369 0.0000 0.0000
S ×8 at 0.7500 0.2500 0.2500
O ×4 at 0.5000 0.5000 0.0000
O ×32 at 0.6612 0.3388 0.3388
Volume 220.7 Å³ per formula unit, formation energy -777 kcal/mol

---

Na2SO3
Space group P-3 (No. 147), 12 atoms in the conventional cell
Cell: a = 5.428 Å, c = 6.037 Å
Na ×2 at 0.3333 0.6667 0.6600
Na ×1 at 0.0000 0.0000 0.5000
Na ×1 at 0.0000 0.0000 0.0000
S ×2 at 0.3333 0.6667 0.1638
O ×6 at 0.7389 0.1203 0.7340
Volume 77.0 Å³ per formula unit, formation energy -264 kcal/mol
Same arrangement of atoms: K2TeO3

---

Na2S2O3
Space group P1 (No. 1), 21 atoms in the conventional cell
Cell: a = 6.444 Å, b = 6.561 Å, c = 9.538 Å, α = 80.47 °, β = 81.78 °, γ = 65.65 °
Na ×1 at 0.7882 0.3770 0.7741
Na ×1 at 0.5643 0.0285 0.0171
Na ×1 at 0.3304 0.6406 0.1426
Na ×1 at 0.0425 0.6023 0.8911
Na ×1 at 0.1352 0.0777 0.3825
Na ×1 at 0.3266 0.9669 0.7473
S ×1 at 0.1408 0.3664 0.5539
S ×1 at 0.0193 0.1101 0.0614
S ×1 at 0.9169 0.9773 0.6551
S ×1 at 0.3884 0.4831 0.4758
S ×1 at 0.6271 0.2164 0.3703
S ×1 at 0.7275 0.9338 0.5171
O ×1 at 0.4624 0.4281 0.9538
O ×1 at 0.6670 0.6225 0.9988
O ×1 at 0.9872 0.9031 0.0319
O ×1 at 0.7718 0.6537 0.2674
O ×1 at 0.4148 0.5571 0.8284
O ×1 at 0.6356 0.7347 0.8675
O ×1 at 0.9639 0.5258 0.2347
O ×1 at 0.1062 0.2032 0.9182
O ×1 at 0.2287 0.0135 0.1510
Volume 120.4 Å³ per formula unit, formation energy -152 kcal/mol

---

Na2SO3
Space group P321 (No. 150), 12 atoms in the conventional cell
Cell: a = 5.420 Å, c = 6.118 Å
Na ×2 at 0.3333 0.6667 0.1651
Na ×1 at 0.0000 0.0000 0.5000
Na ×1 at 0.0000 0.0000 0.0000
S ×2 at 0.3333 0.6667 0.6638
O ×6 at 0.1309 0.7538 0.7636
Volume 77.8 Å³ per formula unit, formation energy -263 kcal/mol